## Relaxed crystal structures (computed, machine-learned potential, ±0.05 eV/atom)

### Dy5Zr3Ni16As12
Space group P-62m (No. 189), 36 atoms in the conventional cell
Cell: a = 12.704 Å, c = 3.878 Å
Dy ×3 at 0.0000 0.1846 0.0000; neighbours 8 As at 2.92–3.83 Å, 10 Ni at 3.04–3.31 Å, 4 Dy at 3.88–4.06 Å
Dy ×2 at 0.6667 0.3333 0.5000; neighbours 6 As at 2.95 Å, 9 Ni at 3.19 Å, 3 Zr at 3.76 Å, 2 Dy at 3.88 Å
Zr ×3 at 0.0000 0.5646 0.5000; neighbours 6 As at 2.64–3.27 Å, 8 Ni at 2.79–2.96 Å, 2 Dy at 3.76 Å, 2 Zr at 3.88 Å
Ni ×3 at 0.0000 0.7229 0.0000; neighbours 4 As at 2.31–2.41 Å, 2 Zr at 2.79 Å, 4 Ni at 2.80 Å, 2 Dy at 3.10 Å
Ni ×6 at 0.8077 0.1835 0.5000; neighbours 4 As at 2.33–2.43 Å, 4 Ni at 2.77–2.80 Å, 1 Zr at 2.79 Å, 3 Dy at 3.11–3.20 Å
Ni ×6 at 0.8790 0.3624 0.0000; neighbours 4 As at 2.39–2.50 Å, 3 Ni at 2.66–2.77 Å, 2 Zr at 2.96 Å, 3 Dy at 3.19–3.31 Å
Ni ×1 at 0.0000 0.0000 0.5000; neighbours 3 As at 2.26 Å, 6 Dy at 3.04 Å
As ×3 at 0.0000 0.8223 0.5000; neighbours 5 Ni at 2.26–2.43 Å, 4 Dy at 3.01 Å, 1 Zr at 3.27 Å
As ×6 at 0.6926 0.1725 0.0000; neighbours 5 Ni at 2.39–2.41 Å, 2 Zr at 2.76 Å, 3 Dy at 2.95–3.83 Å
As ×3 at 0.0000 0.3568 0.5000; neighbours 6 Ni at 2.33–2.50 Å, 1 Zr at 2.64 Å, 2 Dy at 2.92 Å
Volume 542.0 Å³ per formula unit, formation energy -0.960 eV/atom

---

### DyAsO4
Space group I4_1/amd (No. 141), 24 atoms in the conventional cell, origin choice 2
Cell: a = 7.060 Å, c = 6.287 Å
Dy ×4 at 0.0000 0.7500 0.1250; neighbours 8 O at 2.30–2.42 Å
As ×4 at 0.0000 0.7500 0.6250; neighbours 4 O at 1.68 Å
O ×16 at 0.0000 0.4312 0.2016; neighbours 1 As at 1.68 Å, 2 Dy at 2.30–2.42 Å
Volume 78.4 Å³ per formula unit, formation energy -2.730 eV/atom

---

### DyPdAs
Space group Pnma (No. 62), 12 atoms in the conventional cell
Cell: a = 6.962 Å, b = 4.099 Å, c = 7.852 Å
Dy ×4 at 0.0293 0.7500 0.3080; neighbours 6 As at 2.89–3.87 Å, 6 Pd at 3.03–3.33 Å, 6 Dy at 3.60–4.10 Å
As ×4 at 0.7511 0.7500 0.8811; neighbours 4 Pd at 2.60–2.79 Å, 6 Dy at 2.89–3.87 Å
Pd ×4 at 0.1471 0.7500 0.9365; neighbours 4 As at 2.60–2.79 Å, 6 Dy at 3.03–3.33 Å, 2 Pd at 3.06 Å
Volume 56.0 Å³ per formula unit, formation energy -1.335 eV/atom

---

### DyAsS
Space group Pnma (No. 62), 12 atoms in the conventional cell
Cell: a = 16.718 Å, b = 3.795 Å, c = 3.826 Å
Dy ×4 at 0.6451 0.7500 0.7678; neighbours 5 S at 2.78–2.82 Å, 4 As at 3.04–3.11 Å
As ×4 at 0.9987 0.2500 0.7815; neighbours 2 As at 2.53 Å, 4 Dy at 3.04–3.11 Å
S ×4 at 0.8136 0.7500 0.7654; neighbours 5 Dy at 2.78–2.82 Å
Volume 60.7 Å³ per formula unit, formation energy -1.813 eV/atom

---

### DyAsS
Space group P2_1/m (No. 11), 6 atoms in the conventional cell
Cell: a = 3.827 Å, b = 3.795 Å, c = 8.359 Å, β = 90.72 °
Dy ×2 at 0.2405 0.7500 0.2903; neighbours 5 S at 2.77–2.82 Å, 4 As at 3.04–3.11 Å
As ×2 at 0.2815 0.2500 0.9973; neighbours 2 As at 2.53 Å, 4 Dy at 3.04–3.11 Å
S ×2 at 0.2544 0.7500 0.6271; neighbours 5 Dy at 2.77–2.82 Å
Volume 60.7 Å³ per formula unit, formation energy -1.813 eV/atom

---

### Er3As
Space group Pm-3m (No. 221), 4 atoms in the conventional cell
Cell: a = 4.540 Å
Er ×3 at 0.0000 0.5000 0.5000; neighbours 14 Er at 3.21–4.54 Å, 4 As at 3.21 Å
As ×1 at 0.0000 0.0000 0.0000; neighbours 12 Er at 3.21 Å
Volume 93.6 Å³ per formula unit, formation energy -0.465 eV/atom